Crystal structures of TeI4 (computed, ±0.8 kcal/mol)

a) Pmn2_1, 201.2 Å³ per formula unit, energy above the lowest 0.4 kcal/mol; a = 16.566 Å, b = 6.773 Å, c = 14.343 Å
   Te: 6 I at 2.75–3.26 Å
   I: 1 to 3 Te at 2.75–3.26 Å
b) P-1, 208.8 Å³ per formula unit, energy above the lowest 12.2 kcal/mol; a = 4.392 Å, b = 6.588 Å, c = 43.312 Å, α = 90.7 °, β = 91.3 °, γ = 91.0 °
   Te: 2 to 3 I at 2.75–3.31 Å
   I: 0 to 2 Te at 2.75–3.31 Å, 0 to 2 I at 2.70–3.07 Å
c) Pnma, 200.7 Å³ per formula unit, energy above the lowest 0.0 kcal/mol; a = 13.419 Å, b = 16.592 Å, c = 14.422 Å
   Te: 6 I at 2.75–3.23 Å
   I: 1 to 3 Te at 2.75–3.23 Å
d) I4_1/amd, 202.8 Å³ per formula unit, energy above the lowest 0.5 kcal/mol; a = 16.675 Å, c = 11.671 Å
   Te: 6 I at 2.75–3.23 Å
   I: 1 to 3 Te at 2.75–3.23 Å
e) P2_1/c, 200.9 Å³ per formula unit, energy above the lowest 0.1 kcal/mol; a = 11.050 Å, b = 13.416 Å, c = 21.911 Å, β = 98.3 °
   Te: 6 I at 2.73–3.28 Å
   I: 1 to 3 Te at 2.73–3.28 Å
f) P-1, 198.1 Å³ per formula unit, energy above the lowest 11.7 kcal/mol; a = 4.171 Å, b = 6.410 Å, c = 7.745 Å, α = 97.0 °, β = 105.4 °, γ = 90.0 °
   Te: 6 I at 2.90–2.99 Å
   I: 1 to 2 Te at 2.90–2.99 Å

---

Crystal structures of TeN2Br6 (±7 meV/atom)

a) Fm-3m, 280.2 Å³ per formula unit, energy above the lowest 0 meV/atom
   Te: 6 Br at 2.52 Å
   Br: 1 Te at 2.52 Å

b) Fm-3m, 281.0 Å³ per formula unit, energy above the lowest 0 meV/atom
   Te: 6 Br at 2.51 Å
   Br: 1 Te at 2.51 Å

---

Crystal structures of TeO3

A) C2/m, 53.9 Å³ per formula unit, relative energy 44 meV/atom
   Te: 6 O at 1.93 Å
   O: 2 Te at 1.93 Å
   O: 2 Te at 1.93 Å

B) Pnma, 45.6 Å³ per formula unit, relative energy 20 meV/atom
   Te: 6 O at 1.89 Å
   O: 2 Te at 1.91 Å
   O: 2 Te at 1.89 Å

C) Pna2_1, 49.2 Å³ per formula unit, relative energy 257 meV/atom
   Te: 6 O at 1.77–2.02 Å
   Te: 5 O at 1.83–2.02 Å
   O: 2 Te at 1.83–2.02 Å
   O: 2 Te at 1.86–2.02 Å
   O: 2 Te at 1.86–1.97 Å
   O: 2 Te at 1.90–1.95 Å
   O: 2 Te at 1.86–2.00 Å
   O: 1 Te at 1.77 Å

D) P6_3/mmc, 65.4 Å³ per formula unit, relative energy 888 meV/atom
   Te: 5 O at 1.77–2.13 Å
   O: 1 Te at 1.77 Å
   O: 3 Te at 2.13 Å

E) R-3c, 44.5 Å³ per formula unit, relative energy 0 meV/atom
   Te: 6 O at 1.90 Å
   O: 2 Te at 1.90 Å

F) Pna2_1, 46.7 Å³ per formula unit, relative energy 59 meV/atom
   Te: 6 O at 1.87–1.97 Å
   Te: 6 O at 1.90–1.94 Å
   O: 2 Te at 1.87–1.92 Å
   O: 2 Te at 1.90 Å
   O: 2 Te at 1.91–1.97 Å
   O: 2 Te at 1.90–1.92 Å
   O: 2 Te at 1.90–1.92 Å
   O: 2 Te at 1.93–1.94 Å

---

Crystal structures of TeS4O14 (±12 kJ/mol)

a) P1, 263.9 Å³ per formula unit, relative energy 6.9 kJ/mol; a = 6.816 Å, b = 6.817 Å, c = 11.922 Å, α = 80.4 °, β = 80.3 °, γ = 77.2 °
   Te: 4 O at 1.95–2.07 Å
   S: 4 O at 1.40–1.65 Å
   O: 1 to 2 S at 1.40–1.65 Å, 0 to 1 Te at 1.95–2.07 Å
b) P2_1/c, 253.3 Å³ per formula unit, relative energy 0.0 kJ/mol; a = 10.647 Å, b = 8.092 Å, c = 14.292 Å, β = 124.6 °
   Te: 4 O at 1.95–2.09 Å
   S: 4 O at 1.40–1.67 Å
   O: 1 to 2 S at 1.40–1.67 Å, 0 to 1 Te at 1.95–2.09 Å

---

Crystal structures of TeSeO4 (±4 kJ/mol)

1) Ima2, 89.8 Å³ per formula unit, relative energy 0.4 kJ/mol; a = 6.691 Å, b = 12.346 Å, c = 4.348 Å
   Te (0.250, 0.138, 0.497): 5 O at 1.90–2.22 Å
   Se (0.250, 0.870, 0.762): 3 O at 1.68–1.72 Å
   O (0.250, 0.202, 0.893): 2 Te at 1.90–2.03 Å
   O (0.936, 0.142, 0.493): 1 Se at 1.72 Å, 1 Te at 2.10 Å
   O (0.250, 0.004, 0.838): 1 Se at 1.68 Å, 1 Te at 2.22 Å
2) Cc, 89.5 Å³ per formula unit, relative energy 0.0 kJ/mol; a = 7.866 Å, b = 12.344 Å, c = 4.330 Å, β = 121.6 °
   Te (0.997, 0.113, 0.744): 5 O at 1.89–2.24 Å
   Se (0.012, 0.379, 0.025): 3 O at 1.68–1.76 Å
   O (0.978, 0.048, 0.121): 2 Te at 1.89–2.04 Å
   O (0.328, 0.093, 0.098): 1 Se at 1.68 Å, 1 Te at 2.24 Å
   O (0.985, 0.246, 0.071): 1 Se at 1.68 Å, 1 Te at 2.21 Å
   O (0.199, 0.376, 0.919): 1 Se at 1.76 Å, 1 Te at 2.01 Å

---

Crystal structures of Th2CoSi3 (±0.9 kcal/mol)

1) Imm2, 117.0 Å³ per formula unit, relative energy 0.0 kcal/mol; a = 4.079 Å, b = 4.131 Å, c = 13.887 Å
   Th (0.500, 0.500, 0.249): 8 Si at 3.03–3.10 Å, 4 Co at 3.15 Å, 8 Th at 4.02–4.13 Å
   Th (0.500, 0.000, 0.497): 2 Co at 3.02 Å, 10 Si at 3.14–3.22 Å, 8 Th at 4.02–4.13 Å
   Co (0.000, 0.000, 0.337): 3 Si at 2.25–2.30 Å, 6 Th at 3.02–3.15 Å
   Si (0.000, 0.500, 0.410): 2 Co at 2.30 Å, 1 Si at 2.39 Å, 6 Th at 3.03–3.14 Å
   Si (0.000, 0.000, 0.175): 1 Co at 2.25 Å, 2 Si at 2.41 Å, 6 Th at 3.08–3.22 Å
   Si (0.500, 0.000, 0.082): 3 Si at 2.39–2.41 Å, 6 Th at 3.10–3.14 Å
2) P-6m2, 116.8 Å³ per formula unit, relative energy 8.8 kcal/mol; a = 4.075 Å, c = 8.124 Å
   Th (0.667, 0.333, 0.242): 3 Co at 3.07 Å, 9 Si at 3.07–3.15 Å, 8 Th at 3.94–4.19 Å
   Co (0.333, 0.667, 0.000): 3 Si at 2.35 Å, 6 Th at 3.07 Å
   Si (0.333, 0.667, 0.500): 3 Si at 2.35 Å, 6 Th at 3.15 Å
   Si (0.000, 0.000, 0.000): 3 Co at 2.35 Å, 6 Th at 3.07 Å
   Si (0.000, 0.000, 0.500): 3 Si at 2.35 Å, 6 Th at 3.15 Å